## Relaxed crystal structures (computed, ±1.2 kcal/mol per atom)

BaWO4
Space group P2_1/c (No. 14), 48 atoms in the conventional cell
Cell: a = 7.481 Å, b = 7.113 Å, c = 14.667 Å, β = 117.08 °
Ba ×4 at 0.5015 0.8460 0.1580
Ba ×4 at 0.0019 0.5617 0.1427
W ×4 at 0.4893 0.3418 0.0809
W ×4 at 0.9310 0.0540 0.0855
O ×4 at 0.3184 0.4754 0.1091
O ×4 at 0.8881 0.9133 0.1750
O ×4 at 0.0797 0.8630 0.0538
O ×4 at 0.6428 0.2467 0.2069
O ×4 at 0.7273 0.2291 0.0489
O ×4 at 0.1357 0.1884 0.1715
O ×4 at 0.3382 0.1326 0.0235
O ×4 at 0.6238 0.5752 0.0762
Volume 86.9 Å³ per formula unit, formation energy -389 kcal/mol

PrRe4Si2
Space group Cmmm (No. 65), 14 atoms in the conventional cell
Cell: a = 4.121 Å, b = 13.973 Å, c = 4.078 Å
Pr ×2 at 0.5000 0.0000 0.0000
Re ×4 at 0.5000 0.1887 0.5000
Re ×4 at 0.5000 0.3048 0.0000
Si ×4 at 0.5000 0.4118 0.5000
Volume 117.4 Å³ per formula unit, formation energy -69 kcal/mol

SnN2F6
Space group P1 (No. 1), 9 atoms in the conventional cell
Cell: a = 4.133 Å, b = 6.204 Å, c = 6.589 Å, α = 112.35 °, β = 98.79 °, γ = 91.04 °
Sn ×1 at 0.0042 0.8904 0.8885
N ×1 at 0.0950 0.5819 0.3065
N ×1 at 0.6749 0.2804 0.6016
F ×1 at 0.8097 0.9756 0.1434
F ×1 at 0.2787 0.1432 0.9085
F ×1 at 0.2574 0.6397 0.8729
F ×1 at 0.8238 0.4883 0.1607
F ×1 at 0.3849 0.1931 0.4790
F ×1 at 0.6715 0.8074 0.6389
Volume 153.9 Å³ per formula unit, formation energy -158 kcal/mol

MgCu4O8
Space group P1 (No. 1), 13 atoms in the conventional cell
Cell: a = 5.305 Å, b = 5.310 Å, c = 7.778 Å, α = 104.37 °, β = 104.69 °, γ = 103.67 °
Mg ×1 at 0.6287 0.3713 0.7499
Cu ×1 at 0.5381 0.5365 0.0675
Cu ×1 at 0.4609 0.4642 0.4323
Cu ×1 at 0.0318 0.5308 0.0686
Cu ×1 at 0.4668 0.9706 0.4317
O ×1 at 0.2556 0.3195 0.1156
O ×1 at 0.2046 0.6445 0.3896
O ×1 at 0.7969 0.7129 0.9797
O ×1 at 0.6902 0.2685 0.9873
O ×1 at 0.7297 0.3114 0.5126
O ×1 at 0.2850 0.2046 0.5201
O ×1 at 0.3583 0.7928 0.1103
O ×1 at 0.6784 0.7473 0.3849
Volume 194.6 Å³ per formula unit, formation energy -118 kcal/mol

Li4Fe3Ti3Sb2O16
Space group P1 (No. 1), 28 atoms in the conventional cell
Cell: a = 5.898 Å, b = 5.933 Å, c = 9.630 Å, α = 88.93 °, β = 89.82 °, γ = 60.51 °
Li ×1 at 0.6640 0.6795 0.8976
Li ×1 at 0.9910 0.0184 0.9810
Li ×1 at 0.9997 0.9953 0.4919
Li ×1 at 0.3325 0.3377 0.4065
Ti ×1 at 0.8366 0.8160 0.2111
Ti ×1 at 0.3371 0.8276 0.2169
Ti ×1 at 0.1766 0.6509 0.7183
Fe ×1 at 0.8346 0.3491 0.2104
Fe ×1 at 0.6544 0.1719 0.7098
Fe ×1 at 0.1734 0.1671 0.7118
Sb ×1 at 0.6713 0.6557 0.4927
Sb ×1 at 0.3447 0.3207 0.9858
O ×1 at 0.8351 0.8161 0.5974
O ×1 at 0.5215 0.9557 0.3407
O ×1 at 0.6450 0.7017 0.1037
O ×1 at 0.0090 0.9830 0.3022
O ×1 at 0.0139 0.9795 0.7986
O ×1 at 0.3410 0.8128 0.5913
O ×1 at 0.9586 0.5375 0.3474
O ×1 at 0.5103 0.5330 0.3418
O ×1 at 0.1725 0.6557 0.1047
O ×1 at 0.8289 0.3213 0.5812
O ×1 at 0.4716 0.4987 0.8541
O ×1 at 0.0392 0.4926 0.8561
O ×1 at 0.3071 0.3629 0.6028
O ×1 at 0.6683 0.1590 0.0994
O ×1 at 0.4872 0.0397 0.8537
O ×1 at 0.1749 0.1608 0.0989
Volume 293.3 Å³ per formula unit, formation energy -1485 kcal/mol

CaU2S5
Space group Pnma (No. 62), 32 atoms in the conventional cell
Cell: a = 11.884 Å, b = 7.876 Å, c = 7.263 Å
Ca ×4 at 0.9951 0.2500 0.0663
U ×8 at 0.6803 0.0004 0.0109
S ×4 at 0.7131 0.2500 0.2947
S ×4 at 0.8157 0.2500 0.8152
S ×4 at 0.0002 0.2500 0.4732
S ×8 at 0.8868 0.5353 0.1620
Volume 169.9 Å³ per formula unit, formation energy -343 kcal/mol

---

## Relaxed crystal structures (±0.05 eV per atom)

Mg3Os
Space group P6_3/mmc (No. 194), 8 atoms in the conventional cell
Cell: a = 5.851 Å, c = 4.664 Å
Mg ×6 at 0.3512 0.1756 0.7500; neighbours 8 Mg at 2.77–3.08 Å, 4 Os at 2.83–2.93 Å
Os ×2 at 0.3333 0.6667 0.7500; neighbours 12 Mg at 2.83–2.93 Å
Volume 69.1 Å³ per formula unit, formation energy 0.98 eV per formula unit

Ag7TaS6
Space group Pc (No. 7), 28 atoms in the conventional cell
Cell: a = 7.493 Å, b = 7.287 Å, c = 12.873 Å, β = 125.48 °
Ta ×2 at 0.9903 0.2437 0.9941; neighbours 4 S at 2.29 Å
Ag ×2 at 0.8549 0.8557 0.1555; neighbours 4 S at 2.51–2.81 Å
Ag ×2 at 0.4843 0.5772 0.2038; neighbours 4 S at 2.58–2.62 Å
Ag ×2 at 0.4640 0.0378 0.7601; neighbours 3 S at 2.51–2.54 Å
Ag ×2 at 0.0708 0.7805 0.0355; neighbours 4 S at 2.49–3.14 Å
Ag ×2 at 0.2421 0.3226 0.2835; neighbours 4 S at 2.50–2.87 Å
Ag ×2 at 0.6939 0.4652 0.4818; neighbours 3 S at 2.47–2.58 Å
Ag ×2 at 0.3638 0.9473 0.4394; neighbours 5 S at 2.46–3.24 Å
S ×2 at 0.2365 0.7154 0.2667; neighbours 6 Ag at 2.50–2.87 Å
S ×2 at 0.8687 0.9987 0.3552; neighbours 1 Ta at 2.29 Å, 4 Ag at 2.49–3.23 Å
S ×2 at 0.4695 0.2642 0.5181; neighbours 6 Ag at 2.46–3.14 Å
S ×2 at 0.8486 0.2347 0.1114; neighbours 1 Ta at 2.30 Å, 4 Ag at 2.54–3.24 Å
S ×2 at 0.3674 0.7563 0.6198; neighbours 1 Ta at 2.30 Å, 4 Ag at 2.54–2.82 Å
S ×2 at 0.8912 0.5031 0.8721; neighbours 1 Ta at 2.29 Å, 3 Ag at 2.58–2.65 Å
Volume 286.2 Å³ per formula unit, formation energy -4.69 eV per formula unit